Crystal structure (calculated, ±0.03 eV/atom)

### NaCa2TiSi2O8F
Space group P1 (No. 1), 60 atoms in the conventional cell
Cell: a = 5.739 Å, b = 7.359 Å, c = 18.864 Å, α = 79.64 °, β = 86.82 °, γ = 89.71 °
Na ×1 at 0.2888 0.2458 0.4994; neighbours 6 O at 2.30–2.73 Å, 2 F at 2.59–2.74 Å
Na ×1 at 0.9618 0.9827 0.9993; neighbours 6 O at 2.37–2.63 Å
Na ×1 at 0.9847 0.4866 0.9863; neighbours 6 O at 2.25–2.78 Å
Na ×1 at 0.2942 0.7172 0.5010; neighbours 6 O at 2.27–2.47 Å
Ca ×1 at 0.0295 0.3234 0.3187; neighbours 6 O at 2.31–2.51 Å, 1 F at 2.88 Å
Ca ×1 at 0.5545 0.6459 0.6827; neighbours 6 O at 2.30–2.37 Å
Ca ×1 at 0.7279 0.6360 0.1748; neighbours 6 O at 2.34–2.43 Å
Ca ×1 at 0.5451 0.1647 0.6743; neighbours 6 O at 2.26–2.72 Å, 1 F at 2.70 Å
Ca ×1 at 0.2070 0.8349 0.8180; neighbours 6 O at 2.29–2.45 Å, 1 F at 3.00 Å
Ca ×1 at 0.7217 0.1231 0.1825; neighbours 6 O at 2.31–2.50 Å, 1 F at 2.93 Å
Ca ×1 at 0.2013 0.3289 0.8246; neighbours 6 O at 2.31–2.54 Å
Ca ×1 at 0.0123 0.8088 0.3236; neighbours 6 O at 2.26–2.43 Å
Ti ×1 at 0.7948 0.4522 0.4983; neighbours 6 O at 1.75–2.45 Å
Ti ×1 at 0.5048 0.2648 0.9829; neighbours 5 O at 1.75–2.49 Å
Ti ×1 at 0.4158 0.6988 0.0177; neighbours 5 O at 1.76–2.32 Å
Ti ×1 at 0.7931 0.8709 0.5029; neighbours 4 O at 1.73–1.96 Å
Si ×1 at 0.2354 0.8945 0.1551; neighbours 3 O at 1.56–1.59 Å, 1 F at 1.78 Å
Si ×1 at 0.5145 0.0649 0.3617; neighbours 3 O at 1.58–1.61 Å, 1 F at 1.73 Å
Si ×1 at 0.7118 0.0746 0.8426; neighbours 3 O at 1.57–1.59 Å, 1 F at 1.78 Å
Si ×1 at 0.6894 0.6010 0.8635; neighbours 3 O at 1.57–1.61 Å, 1 F at 1.76 Å
Si ×1 at 0.0398 0.9333 0.6433; neighbours 3 O at 1.57–1.61 Å, 1 F at 1.74 Å
Si ×1 at 0.0466 0.4022 0.6482; neighbours 3 O at 1.57–1.59 Å, 1 F at 1.79 Å
Si ×1 at 0.5140 0.5370 0.3532; neighbours 3 O at 1.57–1.59 Å, 1 F at 1.77 Å
Si ×1 at 0.2476 0.3645 0.1435; neighbours 3 O at 1.57–1.61 Å, 1 F at 1.77 Å
O ×1 at 0.6972 0.7327 0.0457; neighbours 1 Ti at 1.76 Å, 2 Na at 2.40–2.78 Å, 1 Ca at 2.43 Å
O ×1 at 0.7879 0.9039 0.6810; neighbours 1 Si at 1.57 Å, 2 Ca at 2.32–2.36 Å
O ×1 at 0.6136 0.5149 0.9463; neighbours 1 Si at 1.61 Å, 2 Ti at 1.94–2.32 Å, 1 Na at 2.29 Å
O ×1 at 0.6465 0.1725 0.0612; neighbours 1 Ti at 1.75 Å, 1 Ca at 2.32 Å, 1 Na at 2.63 Å
O ×1 at 0.6951 0.1581 0.9148; neighbours 1 Si at 1.59 Å, 1 Ti at 1.91 Å, 1 Na at 2.46 Å
O ×1 at 0.2218 0.2360 0.9539; neighbours 1 Ti at 1.77 Å, 2 Na at 2.40–2.43 Å, 1 Ca at 2.42 Å
O ×1 at 0.2712 0.5779 0.3194; neighbours 1 Si at 1.57 Å, 2 Ca at 2.26–2.34 Å
O ×1 at 0.0002 0.3825 0.1841; neighbours 1 Si at 1.59 Å, 3 Ca at 2.42–2.51 Å
O ×1 at 0.6384 0.6964 0.5597; neighbours 2 Ti at 1.73–2.45 Å, 1 Ca at 2.31 Å, 1 Na at 2.31 Å
O ×1 at 0.5336 0.5548 0.4354; neighbours 1 Si at 1.59 Å, 1 Ti at 2.02 Å, 2 Na at 2.27–2.73 Å
O ×1 at 0.5441 0.9833 0.4456; neighbours 1 Si at 1.61 Å, 1 Ti at 1.93 Å, 2 Na at 2.47–2.72 Å
O ×1 at 0.2652 0.0446 0.3329; neighbours 1 Si at 1.58 Å, 2 Ca at 2.30–2.43 Å
O ×1 at 0.9902 0.8689 0.1992; neighbours 1 Si at 1.59 Å, 3 Ca at 2.32–2.41 Å
O ×1 at 0.0615 0.4808 0.5639; neighbours 1 Si at 1.59 Å, 1 Ti at 2.06 Å, 2 Na at 2.31–2.59 Å
O ×1 at 0.7464 0.0694 0.3112; neighbours 1 Si at 1.59 Å, 3 Ca at 2.40–2.51 Å
O ×1 at 0.2226 0.8207 0.0813; neighbours 1 Si at 1.59 Å, 1 Ti at 1.93 Å, 1 Na at 2.37 Å
O ×1 at 0.4826 0.0952 0.7988; neighbours 1 Si at 1.58 Å, 3 Ca at 2.32–2.45 Å
O ×1 at 0.2840 0.4567 0.0594; neighbours 1 Si at 1.61 Å, 2 Ti at 1.95–2.49 Å, 1 Na at 2.25 Å
O ×1 at 0.4726 0.8739 0.1926; neighbours 1 Si at 1.56 Å, 2 Ca at 2.31–2.34 Å
O ×1 at 0.8019 0.3978 0.6901; neighbours 1 Si at 1.57 Å, 2 Ca at 2.30–2.34 Å
O ×1 at 0.9663 0.0897 0.8064; neighbours 1 Si at 1.57 Å, 2 Ca at 2.31 Å
O ×1 at 0.9509 0.3291 0.4399; neighbours 1 Ti at 1.75 Å, 1 Ca at 2.31 Å, 1 Na at 2.32 Å
O ×1 at 0.7473 0.5691 0.3031; neighbours 1 Si at 1.59 Å, 3 Ca at 2.39–2.43 Å
O ×1 at 0.9537 0.5703 0.8419; neighbours 1 Si at 1.57 Å, 2 Ca at 2.33–2.40 Å, 1 Na at 2.70 Å
O ×1 at 0.6283 0.2768 0.5558; neighbours 1 Ti at 1.77 Å, 1 Ca at 2.26 Å, 1 Na at 2.30 Å
O ×1 at 0.0527 0.9325 0.5579; neighbours 1 Si at 1.61 Å, 1 Ti at 1.96 Å, 2 Na at 2.45–2.71 Å
O ×1 at 0.2710 0.4155 0.6930; neighbours 1 Si at 1.59 Å, 3 Ca at 2.33–2.48 Å
O ×1 at 0.9423 0.7407 0.4469; neighbours 2 Ti at 1.74–2.31 Å, 1 Ca at 2.30 Å, 1 Na at 2.30 Å
O ×1 at 0.4882 0.5956 0.8100; neighbours 1 Si at 1.58 Å, 3 Ca at 2.37–2.54 Å
O ×1 at 0.4709 0.3697 0.1876; neighbours 1 Si at 1.57 Å, 2 Ca at 2.32–2.43 Å
O ×1 at 0.2611 0.8648 0.6873; neighbours 1 Si at 1.59 Å, 3 Ca at 2.33–2.72 Å
O ×1 at 0.2736 0.7902 0.9383; neighbours 1 Ti at 1.77 Å, 1 Ca at 2.29 Å, 2 Na at 2.62–2.78 Å
F ×1 at 0.7091 0.8323 0.8753; neighbours 2 Si at 1.76–1.78 Å, 1 Ca at 3.00 Å
F ×1 at 0.0967 0.1677 0.6375; neighbours 2 Si at 1.74–1.79 Å, 1 Ca at 2.70 Å, 1 Na at 2.74 Å
F ×1 at 0.2101 0.1380 0.1269; neighbours 2 Si at 1.77–1.78 Å, 1 Ca at 2.93 Å
F ×1 at 0.4919 0.2933 0.3715; neighbours 2 Si at 1.73–1.77 Å, 1 Na at 2.59 Å, 1 Ca at 2.88 Å
Volume 195.6 Å³ per formula unit, formation energy -3.140 eV/atom